# Relaxed crystal structure (computed, ±0.03 eV per atom)

### Li2CuCrO4
Space group P2/m (No. 10), 8 atoms in the conventional cell
Cell: a = 4.996 Å, b = 2.884 Å, c = 5.023 Å, β = 109.29 °
Li ×1; neighbours 6 O at 2.08 Å
Li ×1; neighbours 6 O at 2.12–2.14 Å
Cr ×1; neighbours 6 O at 1.95–1.97 Å
Cu ×1; neighbours 6 O at 2.00 Å
O ×2; neighbours 2 Cr at 1.97 Å, 1 Cu at 2.01 Å, 3 Li at 2.08–2.12 Å
O ×2; neighbours 1 Cr at 1.95 Å, 2 Cu at 2.00 Å, 3 Li at 2.10–2.14 Å
Volume 68.3 Å³ per formula unit, formation energy -14.52 eV per formula unit

* * *

# Relaxed crystal structures (±0.03 eV/atom)

Li3CuCr2O6
Space group C2/m (No. 12), 24 atoms in the conventional cell
Cell: a = 12.627 Å, b = 2.888 Å, c = 5.802 Å, β = 103.65 °
Li ×2; neighbours 6 O at 2.10 Å
Li ×4; neighbours 6 O at 2.09–2.13 Å
Cr ×4; neighbours 6 O at 1.95–1.99 Å
Cu ×2; neighbours 6 O at 2.00 Å
O ×4; neighbours 2 Cr at 1.97 Å, 1 Cu at 2.00 Å, 3 Li at 2.11–2.13 Å
O ×4; neighbours 3 Cr at 1.99 Å, 3 Li at 2.11 Å
O ×4; neighbours 1 Cr at 1.95 Å, 2 Cu at 2.00 Å, 3 Li at 2.09 Å
Volume 102.8 Å³ per formula unit, formation energy −2.015 eV/atom

---

Li2CuCr3O8
Space group P1 (No. 1), 14 atoms in the conventional cell
Cell: a = 5.693 Å, b = 5.711 Å, c = 5.718 Å, α = 117.13 °, β = 93.53 °, γ = 118.69 °
Li ×1; neighbours 4 O at 1.93–1.97 Å
Li ×1; neighbours 6 O at 1.98–2.18 Å
Cr ×1; neighbours 6 O at 1.82–1.99 Å
Cr ×1; neighbours 6 O at 1.79–2.00 Å
Cr ×1; neighbours 6 O at 1.80–1.98 Å
Cu ×1; neighbours 4 O at 1.88–1.99 Å
O ×1; neighbours 3 Cr at 1.94–1.96 Å, 1 Li at 1.95 Å
O ×1; neighbours 2 Cr at 1.79–1.95 Å, 2 Li at 1.94–2.08 Å
O ×1; neighbours 2 Cr at 1.82–1.91 Å, 2 Li at 1.97 Å
O ×1; neighbours 2 Cr at 1.80–1.91 Å, 2 Li at 1.93–2.18 Å
O ×1; neighbours 2 Cr at 1.85–1.97 Å, 1 Cu at 1.99 Å, 1 Li at 2.00 Å
O ×1; neighbours 1 Cu at 1.88 Å, 2 Cr at 1.88–1.98 Å, 1 Li at 2.00 Å
O ×1; neighbours 2 Cr at 1.82–2.00 Å, 1 Cu at 1.98 Å, 1 Li at 2.09 Å
O ×1; neighbours 1 Cu at 1.92 Å, 3 Cr at 1.98–2.00 Å
Volume 135.5 Å³ per formula unit, formation energy −1.904 eV/atom

---

Li5Cu5Cr2O12
Space group P1 (No. 1), 24 atoms in the conventional cell
Cell: a = 4.970 Å, b = 5.012 Å, c = 9.465 Å, α = 92.75 °, β = 91.40 °, γ = 115.56 °
Li ×1; neighbours 6 O at 2.01–2.17 Å
Li ×1; neighbours 6 O at 2.04–2.20 Å
Li ×1; neighbours 6 O at 2.04–2.20 Å
Li ×1; neighbours 6 O at 1.98–2.28 Å
Li ×1; neighbours 5 O at 1.96–2.13 Å
Cr ×1; neighbours 6 O at 1.76–2.04 Å
Cr ×1; neighbours 6 O at 1.85–1.98 Å
Cu ×1; neighbours 6 O at 1.95–2.38 Å
Cu ×1; neighbours 4 O at 1.93–1.97 Å
Cu ×1; neighbours 4 O at 1.92–2.00 Å
Cu ×1; neighbours 6 O at 1.96–2.43 Å
Cu ×1; neighbours 6 O at 1.89–2.38 Å
O ×1; neighbours 1 Cr at 1.87 Å, 2 Cu at 1.93–2.23 Å, 3 Li at 2.04–2.20 Å
O ×1; neighbours 1 Cr at 1.86 Å, 2 Cu at 1.92–2.38 Å, 3 Li at 2.01–2.08 Å
O ×1; neighbours 1 Cr at 1.91 Å, 2 Cu at 1.96 Å, 2 Li at 2.08–2.11 Å
O ×1; neighbours 2 Cu at 1.95 Å, 1 Cr at 1.98 Å, 2 Li at 2.06–2.08 Å
O ×1; neighbours 2 Cu at 1.95–1.96 Å, 1 Cr at 1.96 Å, 3 Li at 2.10–2.20 Å
O ×1; neighbours 1 Cr at 1.88 Å, 2 Cu at 1.96–2.02 Å, 2 Li at 2.10–2.12 Å
O ×1; neighbours 1 Cr at 1.85 Å, 3 Cu at 2.00–2.34 Å, 2 Li at 2.17–2.28 Å
O ×1; neighbours 1 Cr at 1.94 Å, 3 Cu at 1.96–2.38 Å, 2 Li at 2.04–2.13 Å
O ×1; neighbours 1 Cr at 1.76 Å, 3 Li at 2.04–2.09 Å, 1 Cu at 2.05 Å
O ×1; neighbours 1 Cu at 1.89 Å, 3 Li at 1.96–2.01 Å, 1 Cr at 2.04 Å
O ×1; neighbours 1 Cr at 1.94 Å, 3 Cu at 1.94–2.34 Å, 2 Li at 2.09–2.14 Å
O ×1; neighbours 1 Cr at 1.87 Å, 3 Cu at 1.97–2.43 Å, 2 Li at 2.04–2.16 Å
Volume 212.2 Å³ per formula unit, formation energy −1.536 eV/atom